Relaxed crystal structures (computed, ±1.5 kcal/mol per atom)

### ThPt2B2C
Space group I4/mmm (No. 139), 12 atoms in the conventional cell
Cell: a = 3.801 Å, c = 10.849 Å
Th ×2; neighbours 4 C at 2.69 Å, 8 B at 3.07 Å, 8 Pt at 3.31 Å, 4 Th at 3.80 Å
B ×4; neighbours 1 C at 1.49 Å, 4 Pt at 2.26 Å, 4 Th at 3.07 Å
Pt ×4; neighbours 4 B at 2.26 Å, 4 Pt at 2.69 Å, 4 Th at 3.31 Å
C ×2; neighbours 2 B at 1.49 Å, 4 Th at 2.69 Å
Volume 78.4 Å³ per formula unit, formation energy -92 kcal/mol

### Mn2O3
Space group P2_1/m (No. 11), 20 atoms in the conventional cell
Cell: a = 3.221 Å, b = 14.567 Å, c = 4.971 Å, β = 93.94 °
Mn ×4; neighbours 6 O at 1.83–2.65 Å
Mn ×4; neighbours 5 O at 1.78–2.20 Å
O ×2; neighbours 6 Mn at 1.96–2.65 Å
O ×4; neighbours 3 Mn at 1.83–2.03 Å
O ×4; neighbours 4 Mn at 1.93–2.21 Å
O ×2; neighbours 2 Mn at 1.78 Å
Volume 58.2 Å³ per formula unit, formation energy -211 kcal/mol